Tl2PO4 polymorphs (calculated, ±5 kJ/mol)

a) P2_1/m, 112.1 Å³ per formula unit, energy above the lowest 0.0 kJ/mol
   Tl: 5 to 8 O at 2.19–3.02 Å
   P: 4 O at 1.52–1.56 Å
   O: 1 P at 1.52–1.56 Å, 2 to 4 Tl at 2.19–3.02 Å

b) Pmn2_1, 123.0 Å³ per formula unit, energy above the lowest 33.1 kJ/mol
   Tl: 4 to 6 O at 2.16–3.02 Å
   P: 4 O at 1.52–1.56 Å
   O: 1 P at 1.52–1.56 Å, 2 to 3 Tl at 2.16–3.02 Å

c) Pc, 133.1 Å³ per formula unit, energy above the lowest 54.5 kJ/mol
   Tl: 4 to 6 O at 2.07–3.02 Å
   P: 4 O at 1.50–1.58 Å
   O: 1 P at 1.50–1.58 Å, 1 to 3 Tl at 2.07–3.02 Å

* * *

Tl2S polymorphs (±0.5 kcal/mol)

A) R3, 83.7 Å³ per formula unit, energy above the lowest 0.0 kcal/mol; a = 12.066 Å, c = 17.924 Å
   Tl: 3 S at 2.81–3.09 Å
   S: 6 Tl at 2.81–3.09 Å
B) P3, 83.7 Å³ per formula unit, energy above the lowest 0.0 kcal/mol; a = 6.965 Å, c = 5.976 Å
   Tl: 3 S at 2.81–3.06 Å
   S: 6 Tl at 2.81–3.06 Å

* * *

Tl2SeO4 polymorphs (±1.1 kcal/mol)

A) P2_12_12_1, 129.3 Å³ per formula unit, relative energy 0.0 kcal/mol; a = 6.265 Å, b = 7.829 Å, c = 10.541 Å
   Tl (0.471, 0.743, 0.283): 8 O at 2.69–3.02 Å
   Tl (0.980, 0.924, 0.081): 3 O at 2.66–2.76 Å
   Se (0.992, 0.453, 0.084): 4 O at 1.64 Å
   O (0.419, 0.243, 0.951): 1 Se at 1.64 Å, 3 Tl at 2.66–3.02 Å
   O (0.302, 0.543, 0.681): 1 Se at 1.65 Å, 3 Tl at 2.69–3.02 Å
   O (0.443, 0.448, 0.451): 1 Se at 1.65 Å, 3 Tl at 2.68–2.99 Å
   O (0.208, 0.051, 0.347): 1 Se at 1.64 Å, 2 Tl at 2.86–2.99 Å
B) C2, 127.8 Å³ per formula unit, relative energy 0.8 kcal/mol; a = 10.229 Å, b = 6.321 Å, c = 7.909 Å, β = 90.8 °
   Tl (0.331, 0.011, 0.689): 4 O at 2.56–2.89 Å
   Tl (0.500, 0.529, 0.500): 6 O at 2.72–2.87 Å
   Tl (0.500, 0.465, 0.000): 6 O at 2.72–3.07 Å
   Se (0.341, 0.998, 0.201): 4 O at 1.63–1.65 Å
   O (0.417, 0.185, 0.310): 1 Se at 1.65 Å, 2 Tl at 2.77–2.81 Å
   O (0.199, 0.942, 0.288): 1 Se at 1.65 Å, 3 Tl at 2.72–3.04 Å
   O (0.316, 0.081, 0.008): 1 Se at 1.63 Å, 2 Tl at 2.56–3.07 Å
   O (0.434, 0.786, 0.212): 1 Se at 1.64 Å, 3 Tl at 2.72–2.89 Å
C) Cc, 135.0 Å³ per formula unit, relative energy 3.7 kcal/mol; a = 6.445 Å, b = 10.255 Å, c = 8.168 Å, β = 90.0 °
   Tl (0.472, 0.193, 0.257): 4 O at 2.64–2.93 Å
   Tl (0.985, 1.000, 0.007): 6 O at 2.81–2.87 Å
   Se (0.506, 0.141, 0.757): 4 O at 1.64–1.66 Å
   O (0.687, 0.026, 0.758): 1 Se at 1.66 Å, 3 Tl at 2.64–2.82 Å
   O (0.534, 0.232, 0.919): 1 Se at 1.64 Å, 2 Tl at 2.82–2.85 Å
   O (0.534, 0.230, 0.592): 1 Se at 1.64 Å, 2 Tl at 2.79–2.87 Å
   O (0.280, 0.066, 0.757): 1 Se at 1.65 Å, 3 Tl at 2.87–2.93 Å
D) Pnma, 128.9 Å³ per formula unit, relative energy 0.3 kcal/mol; a = 7.882 Å, b = 5.794 Å, c = 11.289 Å
   Tl (0.682, 0.750, 0.409): 5 O at 2.72–3.01 Å
   Tl (0.468, 0.750, 0.773): 8 O at 2.62–3.12 Å
   Se (0.717, 0.750, 0.072): 4 O at 1.64 Å
   O (0.524, 0.750, 0.125): 1 Se at 1.64 Å, 3 Tl at 2.72–3.12 Å
   O (0.718, 0.750, 0.926): 1 Se at 1.65 Å, 4 Tl at 2.62–3.01 Å
   O (0.183, 0.484, 0.884): 1 Se at 1.65 Å, 3 Tl at 2.80–3.00 Å

* * *

Tl2Sr2O5 polymorphs (±6 kJ/mol)

1) Cmc2_1, 137.8 Å³ per formula unit, energy above the lowest 0.0 kJ/mol; a = 3.491 Å, b = 11.441 Å, c = 13.804 Å
   Sr: 6 to 7 O at 2.37–2.68 Å
   Tl: 6 O at 2.04–2.51 Å
   O: 1 to 4 Tl at 2.04–2.51 Å, 2 to 4 Sr at 2.37–2.68 Å
2) P2_1/c, 137.9 Å³ per formula unit, energy above the lowest 7.8 kJ/mol; a = 5.977 Å, b = 13.837 Å, c = 6.954 Å, β = 106.4 °
   Sr: 6 to 7 O at 2.37–2.82 Å
   Tl: 6 O at 2.04–2.51 Å
   O: 1 to 4 Tl at 2.04–2.51 Å, 1 to 3 Sr at 2.37–2.82 Å

* * *

Tl3AsF6 polymorphs (±1.5 kcal/mol)

1) P1, 197.3 Å³ per formula unit, relative energy 0.0 kcal/mol; a = 6.233 Å, b = 6.289 Å, c = 6.551 Å, α = 113.1 °, β = 92.6 °, γ = 119.1 °
   Tl: 3 to 5 F at 2.43–3.02 Å
   As: 4 F at 1.76–2.04 Å
   F: 0 to 1 As at 1.76–2.04 Å, 1 to 3 Tl at 2.43–3.02 Å
2) P1, 196.9 Å³ per formula unit, relative energy 0.0 kcal/mol; a = 6.245 Å, b = 6.288 Å, c = 6.536 Å, α = 113.0 °, β = 92.6 °, γ = 119.3 °
   Tl: 3 to 5 F at 2.43–3.02 Å
   As: 4 F at 1.76–2.05 Å
   F: 0 to 1 As at 1.76–2.05 Å, 1 to 3 Tl at 2.43–3.02 Å

* * *

Tl3B polymorphs (±7 meV/atom)

a) Pm-3m, 93.2 Å³ per formula unit, relative energy 11 meV/atom
   Tl: 8 Tl at 3.21 Å

b) Fm-3m, 93.2 Å³ per formula unit, relative energy 0 meV/atom
   Tl: 10 Tl at 3.12–3.60 Å
   Tl: 8 Tl at 3.12 Å